Crystal structure (computed, ±0.7 kcal/mol per atom)

### Sr2PrGaO5
Space group Fmmm (No. 69), 72 atoms in the conventional cell
Cell: a = 9.463 Å, b = 9.558 Å, c = 11.247 Å
Sr ×8 at 0.7500 0.2500 0.7500
Sr ×8 at 0.6719 0.5000 0.0000
Pr ×8 at 0.0000 0.1781 0.5000
Ga ×8 at 0.5000 0.5000 0.7516
O ×8 at 0.7500 0.2500 0.0000
O ×16 at 0.6423 0.0000 0.8580
O ×16 at 0.0000 0.1495 0.8544
Volume 127.2 Å³ per formula unit, formation energy −640 kcal/mol